## Relaxed crystal structures (computed, ±0.05 eV/atom)

NaSn2Nb2SiP5O24
Space group P1 (No. 1), 105 atoms in the conventional cell
Cell: a = 8.605 Å, b = 8.615 Å, c = 22.304 Å, α = 89.83 °, β = 89.94 °, γ = 60.13 °
Na: neighbours 6 O at 2.37–2.69 Å
Nb: neighbours 6 O at 1.87–2.03 Å
Si: neighbours 4 O at 1.57–1.67 Å
Sn: neighbours 6 O at 1.93–2.06 Å
P: neighbours 4 O at 1.50–1.56 Å
O: neighbours 0 to 1 P at 1.50–1.56 Å, 0 to 1 Nb at 1.87–2.03 Å, 0 to 1 Si at 1.57–1.67 Å, 0 to 1 Sn at 1.93–2.06 Å, 0 to 1 Na at 2.37–2.69 Å
Volume 478.0 Å³ per formula unit, formation energy -2.569 eV/atom

LiFe2O3
Space group P-3m1 (No. 164), 6 atoms in the conventional cell
Cell: a = 2.965 Å, c = 7.282 Å
Li ×1 at 0.0000 0.0000 0.5000
Fe ×2 at 0.6667 0.3333 0.8197
O ×1 at 0.0000 0.0000 0.0000
O ×2 at 0.3333 0.6667 0.6778
Volume 55.5 Å³ per formula unit, formation energy -1.751 eV/atom
Same arrangement of atoms: Ce2ThS3, Na3BrCl2, LiHo2O3, NaLa2Se3

K3Y
Space group Fm-3m (No. 225), 16 atoms in the conventional cell
Cell: a = 9.625 Å
K ×8 at 0.7500 0.7500 0.2500
K ×4 at 0.0000 0.0000 0.5000
Y ×4 at 0.0000 0.0000 0.0000
Volume 222.9 Å³ per formula unit, formation energy 0.578 eV/atom
Same arrangement of atoms: Fe3Si, Mo3Co, Ni3Sb, BaSr3